Relaxed crystal structures (calculated, ±0.03 eV per atom)

### Li4MnSi3O9
Space group C2 (No. 5), 68 atoms in the conventional cell
Cell: a = 7.410 Å, b = 10.081 Å, c = 9.991 Å, β = 91.77 °
Li ×4 at 0.7964 0.5960 0.2008
Li ×4 at 0.8549 0.3165 0.7934
Li ×2 at 0.0000 0.9971 0.5000
Li ×2 at 0.0000 0.5351 0.5000
Li ×2 at 0.0000 0.6394 0.0000
Li ×2 at 0.0000 0.0006 0.0000
Mn ×4 at 0.0058 0.8325 0.2579
Si ×4 at 0.7300 0.6112 0.7527
Si ×4 at 0.7944 0.2706 0.4992
Si ×4 at 0.8141 0.3219 0.0546
O ×4 at 0.6767 0.4675 0.7985
O ×4 at 0.6904 0.6296 0.5884
O ×4 at 0.6872 0.4322 0.1178
O ×4 at 0.6650 0.3746 0.4242
O ×4 at 0.7728 0.7282 0.0582
O ×4 at 0.7611 0.7271 0.3542
O ×4 at 0.8963 0.2275 0.1797
O ×4 at 0.9388 0.6377 0.7884
O ×2 at 0.0000 0.3399 0.5000
O ×2 at 0.0000 0.3937 0.0000
Volume 186.5 Å³ per formula unit, formation energy -46.82 eV per formula unit

---

### LiMnSiO4
Space group Pnma (No. 62), 28 atoms in the conventional cell
Cell: a = 8.882 Å, b = 6.249 Å, c = 4.829 Å
Li ×4 at 0.3344 0.7500 0.4665
Mn ×4 at 0.5000 0.5000 0.0000
Si ×4 at 0.1798 0.7500 0.9660
O ×8 at 0.1189 0.5361 0.8139
O ×4 at 0.3650 0.7500 0.9002
O ×4 at 0.1315 0.7500 0.2895
Volume 67.0 Å³ per formula unit, formation energy -18.29 eV per formula unit

---

### Li3MnSi6O15
Space group P2_1/c (No. 14), 100 atoms in the conventional cell
Cell: a = 7.984 Å, b = 9.648 Å, c = 14.574 Å, β = 90.63 °
Li ×4 at 0.7129 0.0775 0.9020
Li ×4 at 0.0040 0.5265 0.7549
Li ×4 at 0.5142 0.4832 0.7541
Mn ×4 at 0.7555 0.2609 0.7442
Si ×4 at 0.2635 0.0254 0.6011
Si ×4 at 0.2365 0.0176 0.3991
Si ×4 at 0.4162 0.2095 0.8849
Si ×4 at 0.0457 0.2165 0.9047
Si ×4 at 0.0815 0.2003 0.1102
Si ×4 at 0.4569 0.2094 0.0919
O ×4 at 0.7467 0.0463 0.4987
O ×4 at 0.7817 0.0944 0.6789
O ×4 at 0.7240 0.0793 0.3162
O ×4 at 0.4284 0.1253 0.6022
O ×4 at 0.1100 0.1323 0.6203
O ×4 at 0.3923 0.1222 0.3752
O ×4 at 0.0709 0.1168 0.3981
O ×4 at 0.2263 0.1474 0.8792
O ×4 at 0.2739 0.1320 0.1086
O ×4 at 0.8979 0.1638 0.8388
O ×4 at 0.5428 0.1455 0.8140
O ×4 at 0.9744 0.1415 0.1908
O ×4 at 0.5915 0.1539 0.1631
O ×4 at 0.5029 0.1743 0.9855
O ×4 at 0.0004 0.1723 0.0089
Volume 280.7 Å³ per formula unit, formation energy -72.93 eV per formula unit

---

### Li2Mn3Si6O16
Space group P-1 (No. 2), 54 atoms in the conventional cell
Cell: a = 7.001 Å, b = 9.657 Å, c = 10.099 Å, α = 79.06 °, β = 70.53 °, γ = 83.16 °
Li ×2 at 0.8319 0.8958 0.4648
Li ×2 at 0.8479 0.5845 0.8158
Mn ×2 at 0.4171 0.8543 0.4700
Mn ×2 at 0.8431 0.8861 0.1132
Mn ×2 at 0.3479 0.8747 0.1116
Si ×2 at 0.9861 0.8587 0.7665
Si ×2 at 0.5495 0.8627 0.7659
Si ×2 at 0.2089 0.6770 0.9398
Si ×2 at 0.2560 0.6010 0.3460
Si ×2 at 0.6404 0.5954 0.1324
Si ×2 at 0.7974 0.6060 0.3769
O ×2 at 0.9362 0.9744 0.8728
O ×2 at 0.4550 0.9752 0.8740
O ×2 at 0.1358 0.9108 0.6124
O ×2 at 0.5575 0.9265 0.6062
O ×2 at 0.7823 0.8037 0.7523
O ×2 at 0.0576 0.7050 0.8444
O ×2 at 0.2813 0.7634 0.3458
O ×2 at 0.4274 0.7208 0.8296
O ×2 at 0.6482 0.7590 0.0726
O ×2 at 0.7377 0.7722 0.3703
O ×2 at 0.1299 0.7605 0.0707
O ×2 at 0.2374 0.5053 0.9873
O ×2 at 0.2573 0.4535 0.7436
O ×2 at 0.0387 0.5610 0.3434
O ×2 at 0.4054 0.5526 0.1974
O ×2 at 0.3106 0.4905 0.4724
Volume 315.5 Å³ per formula unit, formation energy -77.05 eV per formula unit

---

### Li3Mn2Si2O8
Space group P1 (No. 1), 15 atoms in the conventional cell
Cell: a = 5.104 Å, b = 5.156 Å, c = 6.479 Å, α = 93.12 °, β = 90.66 °, γ = 94.52 °
Li ×1 at 0.8120 0.1898 0.2474
Li ×1 at 0.2979 0.3141 0.9927
Li ×1 at 0.1919 0.8084 0.7556
Mn ×1 at 0.8029 0.1558 0.7318
Mn ×1 at 0.1901 0.8137 0.2660
Si ×1 at 0.6744 0.6752 0.0058
Si ×1 at 0.3313 0.3430 0.4977
O ×1 at 0.8246 0.8238 0.8189
O ×1 at 0.7960 0.8034 0.2190
O ×1 at 0.7079 0.3561 0.9765
O ×1 at 0.6450 0.2870 0.5083
O ×1 at 0.3588 0.6966 0.9945
O ×1 at 0.2906 0.6460 0.5186
O ×1 at 0.1867 0.1921 0.6911
O ×1 at 0.2125 0.2177 0.2759
Volume 169.7 Å³ per formula unit, formation energy -38.51 eV per formula unit

---

### Li10MnSi2O10
Space group C2/m (No. 12), 92 atoms in the conventional cell
Cell: a = 29.561 Å, b = 6.028 Å, c = 5.055 Å, β = 99.50 °
Li ×4 at 0.9928 0.5000 0.2446
Li ×8 at 0.9321 0.2908 0.6056
Li ×4 at 0.8669 0.0000 0.7193
Li ×8 at 0.8681 0.2137 0.2650
Li ×4 at 0.8256 0.5000 0.5641
Li ×8 at 0.8055 0.2444 0.8979
Li ×4 at 0.7697 0.5000 0.1740
Mn ×4 at 0.9633 0.0000 0.3064
Si ×4 at 0.8996 0.5000 0.9990
Si ×4 at 0.7806 0.0000 0.3716
O ×4 at 0.9499 0.5000 0.9076
O ×4 at 0.9070 0.0000 0.4536
O ×4 at 0.9025 0.5000 0.3256
O ×8 at 0.8712 0.2811 0.8801
O ×8 at 0.8060 0.2259 0.2824
O ×4 at 0.7867 0.0000 0.6963
O ×4 at 0.7728 0.5000 0.7772
O ×4 at 0.0000 0.2483 0.5000
Volume 222.1 Å³ per formula unit, formation energy -57.13 eV per formula unit

---

### Li2MnSiO4
Space group Pna2_1 (No. 33), 32 atoms in the conventional cell
Cell: a = 10.828 Å, b = 6.203 Å, c = 4.982 Å
Li ×4 at 0.8256 0.9954 0.7583
Li ×4 at 0.0923 0.2606 0.7589
Mn ×4 at 0.4191 0.2562 0.2559
Si ×4 at 0.6675 0.9955 0.2645
O ×4 at 0.3316 0.9996 0.0909
O ×4 at 0.8098 0.9896 0.1527
O ×4 at 0.0992 0.2860 0.1529
O ×4 at 0.4081 0.2218 0.6690
Volume 83.7 Å³ per formula unit, formation energy -21.39 eV per formula unit

---

### Li2MnSiO4
Space group Pna2_1 (No. 33), 32 atoms in the conventional cell
Cell: a = 10.861 Å, b = 5.055 Å, c = 6.269 Å
Li ×4 at 0.0736 0.2962 0.8697
Li ×4 at 0.1590 0.6898 0.1191
Mn ×4 at 0.1677 0.6954 0.6157
Si ×4 at 0.0857 0.1893 0.3682
O ×4 at 0.0543 0.6969 0.8732
O ×4 at 0.0854 0.8661 0.3611
O ×4 at 0.1620 0.2834 0.5813
O ×4 at 0.1545 0.2995 0.1538
Volume 86.0 Å³ per formula unit, formation energy -21.44 eV per formula unit